## Crystal structures (calculated, from a machine-learned potential, ±0.05 eV/atom)

Li3Tc
Space group Fm-3m (No. 225), 16 atoms in the conventional cell
Cell: a = 6.230 Å
Li ×8 at 0.7500 0.7500 0.2500; neighbours 4 Tc at 2.70 Å, 10 Li at 2.70–3.12 Å
Li ×4 at 0.5000 0.5000 0.5000; neighbours 8 Li at 2.70 Å, 6 Tc at 3.12 Å
Tc ×4 at 0.5000 0.5000 0.0000; neighbours 14 Li at 2.70–3.12 Å
Volume 60.5 Å³ per formula unit, formation energy 0.718 eV/atom

---

LiTm2Tc
Space group Fm-3m (No. 225), 16 atoms in the conventional cell
Cell: a = 6.855 Å
Li ×4 at 0.0000 0.5000 0.0000; neighbours 8 Tm at 2.97 Å, 6 Tc at 3.43 Å
Tm ×8 at 0.7500 0.7500 0.2500; neighbours 4 Tc at 2.97 Å, 4 Li at 2.97 Å, 6 Tm at 3.43 Å
Tc ×4 at 0.0000 0.0000 0.0000; neighbours 8 Tm at 2.97 Å, 6 Li at 3.43 Å
Volume 80.5 Å³ per formula unit, formation energy -0.011 eV/atom

---

LiY2Tc
Space group P4/mmm (No. 123), 4 atoms in the conventional cell
Cell: a = 4.920 Å, c = 3.548 Å
Li ×1 at 0.0000 0.0000 0.5000; neighbours 8 Y at 3.03 Å
Y ×2 at 0.0000 0.5000 0.0000; neighbours 4 Tc at 3.03 Å, 4 Li at 3.03 Å, 6 Y at 3.48–3.55 Å
Tc ×1 at 0.5000 0.5000 0.5000; neighbours 8 Y at 3.03 Å, 2 Tc at 3.55 Å
Volume 85.9 Å³ per formula unit, formation energy 0.134 eV/atom

---

LiZr2Tc
Space group Fm-3m (No. 225), 16 atoms in the conventional cell
Cell: a = 6.580 Å
Li ×4 at 0.5000 0.5000 0.5000; neighbours 8 Zr at 2.85 Å, 6 Tc at 3.29 Å
Zr ×8 at 0.7500 0.2500 0.7500; neighbours 4 Tc at 2.85 Å, 4 Li at 2.85 Å, 6 Zr at 3.29 Å
Tc ×4 at 0.0000 0.0000 0.0000; neighbours 8 Zr at 2.85 Å, 6 Li at 3.29 Å
Volume 71.2 Å³ per formula unit, formation energy -0.137 eV/atom

---

## Crystal structures (±0.07 eV per atom)

### LiTi5Te10
Space group P-1 (No. 2), 16 atoms in the conventional cell
Cell: a = 6.529 Å, b = 7.701 Å, c = 9.359 Å, α = 109.29 °, β = 110.28 °, γ = 90.14 °
Li ×1; neighbours 6 Te at 2.77–2.78 Å, 2 Ti at 3.35 Å
Ti ×2; neighbours 6 Te at 2.74–2.78 Å, 6 Ti at 3.70–3.84 Å
Ti ×1; neighbours 6 Te at 2.75–2.77 Å, 6 Ti at 3.76–3.81 Å
Ti ×2; neighbours 6 Te at 2.76–2.81 Å, 1 Li at 3.35 Å, 6 Ti at 3.74–3.83 Å
Te ×2; neighbours 3 Ti at 2.74–2.81 Å, 1 Li at 2.77 Å
Te ×2; neighbours 3 Ti at 2.76–2.77 Å
Te ×2; neighbours 3 Ti at 2.75–2.78 Å, 1 Li at 2.78 Å
Te ×2; neighbours 3 Ti at 2.75–2.80 Å, 1 Li at 2.77 Å
Te ×2; neighbours 3 Ti at 2.75–2.77 Å
Volume 413.0 Å³ per formula unit, formation energy -13.53 eV per formula unit

### Li3Th
Space group Fm-3m (No. 225), 16 atoms in the conventional cell
Cell: a = 7.149 Å
Li ×8; neighbours 4 Th at 3.10 Å, 4 Li at 3.10 Å
Li ×4; neighbours 8 Li at 3.10 Å, 6 Th at 3.57 Å
Th ×4; neighbours 14 Li at 3.10–3.57 Å, 12 Th at 5.06 Å
Volume 91.4 Å³ per formula unit, formation energy 1.54 eV per formula unit